## Relaxed crystal structure (calculated, machine-learned potential, ±0.05 eV/atom)

Ba2ZnCd
Space group Fm-3m (No. 225), 16 atoms in the conventional cell
Cell: a = 8.244 Å
Ba ×8 at 0.2500 0.7500 0.2500
Zn ×4 at 0.5000 0.5000 0.5000
Cd ×4 at 0.5000 0.0000 0.5000
Volume 140.1 Å³ per formula unit, formation energy -0.233 eV/atom